Crystal structures of K2CeN6O18 (calculated, ±4 kcal/mol)

1) P2_1/c, 337.7 Å³ per formula unit, relative energy 0.0 kcal/mol; a = 8.218 Å, b = 6.644 Å, c = 14.644 Å, β = 122.4 °
   K: 12 O at 2.77–3.48 Å
   Ce: 12 O at 2.47–2.53 Å
   N: 3 O at 1.20–1.28 Å
   O: 1 N at 1.20–1.28 Å, 0 to 2 K at 2.77–3.48 Å, 0 to 1 Ce at 2.47–2.53 Å

2) P-3, 341.0 Å³ per formula unit, relative energy 0.6 kcal/mol; a = 13.386 Å, c = 6.593 Å
   K: 11 O at 2.73–3.45 Å
   Ce: 12 O at 2.46–2.52 Å
   N: 3 O at 1.21–1.28 Å
   O: 1 N at 1.21–1.28 Å, 0 to 1 Ce at 2.46–2.52 Å, 0 to 2 K at 2.73–3.45 Å

Crystal structures of K2Co2Mo3O12 (±12 kJ/mol)

a) P2_1/c, 272.2 Å³ per formula unit, energy above the lowest 60.7 kJ/mol
   K: 9 to 11 O at 2.67–3.50 Å
   Co: 5 to 6 O at 1.96–2.24 Å
   Mo: 4 to 6 O at 1.70–2.71 Å
   O: 1 to 3 Mo at 1.70–2.71 Å, 0 to 4 K at 2.67–3.50 Å, 0 to 2 Co at 1.96–2.24 Å
b) P2_1/c, 292.9 Å³ per formula unit, energy above the lowest 0.0 kJ/mol
   K: 7 to 8 O at 2.63–3.52 Å
   Co: 6 O at 2.02–2.20 Å
   Mo: 4 to 5 O at 1.71–2.72 Å
   O: 1 to 2 Mo at 1.71–2.72 Å, 0 to 2 Co at 2.02–2.20 Å, 0 to 3 K at 2.63–3.52 Å

Crystal structures of K2CoC4N4S4O3 (±7 meV/atom)

a) P2_1, 347.5 Å³ per formula unit, relative energy 100 meV/atom; a = 3.979 Å, b = 10.922 Å, c = 16.014 Å, β = 92.8 °
   K: 4 O at 2.58–2.97 Å, 0 to 2 N at 2.99–3.44 Å, 1 to 2 S at 3.38–3.85 Å
   Co: 4 N at 1.95–1.97 Å
   C: 1 N at 1.17–1.18 Å, 1 S at 1.61–1.69 Å
   S: 0 to 1 O at 1.55–1.57 Å, 1 C at 1.61–1.69 Å, 0 to 3 K at 3.38–3.85 Å
   N: 1 C at 1.17–1.18 Å, 1 Co at 1.95–1.97 Å, 0 to 1 K at 2.99–3.44 Å
   O: 1 S at 1.55–1.57 Å, 2 to 4 K at 2.58–2.97 Å

b) P2_1, 358.0 Å³ per formula unit, relative energy 0 meV/atom; a = 5.009 Å, b = 11.455 Å, c = 12.566 Å, β = 96.8 °
   K: 2 O at 2.68–2.80 Å, 2 N at 3.04–3.29 Å, 2 S at 3.19–3.40 Å
   Co: 4 N at 1.95–1.99 Å
   C: 1 N at 1.17 Å, 0 to 1 S at 1.62–1.70 Å
   S: 0 to 2 O at 1.43–1.55 Å, 0 to 1 C at 1.62–1.70 Å, 0 to 2 K at 3.19–3.40 Å
   N: 1 C at 1.17 Å, 1 Co at 1.95–1.99 Å, 0 to 2 K at 3.04–3.29 Å
   O: 1 S at 1.43–1.55 Å, 0 to 2 K at 2.68–2.80 Å

c) P2_12_12, 321.8 Å³ per formula unit, relative energy 270 meV/atom; a = 11.684 Å, b = 14.307 Å, c = 3.850 Å
   K: 3 O at 2.73–3.10 Å, 2 N at 2.80–2.97 Å, 5 S at 3.12–4.01 Å
   Co: 4 O at 1.73–2.12 Å, 2 N at 2.09 Å
   C: 1 N at 1.16–1.18 Å, 1 S at 1.62–1.65 Å
   S: 1 C at 1.62–1.65 Å, 2 to 3 K at 3.12–4.01 Å
   N: 1 C at 1.16–1.18 Å, 0 to 1 Co at 2.09 Å, 0 to 2 K at 2.80–2.97 Å, 0 to 1 O at 1.26 Å
   O: 0 to 1 N at 1.26 Å, 1 to 2 Co at 1.73–2.12 Å, 2 K at 2.73–3.10 Å